# Crystal structures (calculated, from a machine-learned potential, ±5 kJ/mol per atom)

### Li3Mn3OF7
Space group R3m (No. 160), 42 atoms in the conventional cell
Cell: a = 6.209 Å, c = 14.590 Å
Li ×3 at 0.3333 0.6667 0.6656; neighbours 4 F at 1.95–1.98 Å
Li ×3 at 0.3333 0.6667 0.9243; neighbours 1 O at 1.86 Å, 3 F at 2.00 Å
Li ×3 at 0.3333 0.6667 0.2895; neighbours 6 F at 2.05–2.11 Å
Mn ×9 at 0.4931 0.9862 0.1202; neighbours 1 O at 1.99 Å, 5 F at 2.13–2.19 Å
O ×3 at 0.3333 0.6667 0.0515; neighbours 1 Li at 1.86 Å, 3 Mn at 1.99 Å
F ×3 at 0.3333 0.6667 0.5319; neighbours 1 Li at 1.95 Å, 3 Mn at 2.19 Å
F ×9 at 0.1751 0.8249 0.2117; neighbours 2 Li at 2.00–2.05 Å, 2 Mn at 2.17 Å
F ×9 at 0.0166 0.5083 0.3750; neighbours 2 Li at 1.98–2.11 Å, 2 Mn at 2.13 Å
Volume 162.4 Å³ per formula unit, formation energy -3867 kJ/mol

### Na3FeCPO7
Space group P2_1/m (No. 11), 26 atoms in the conventional cell
Cell: a = 5.200 Å, b = 6.584 Å, c = 8.830 Å, β = 90.05 °
Na ×2 at 0.0000 0.5000 0.0000; neighbours 6 O at 2.30–2.38 Å
Na ×2 at 0.5597 0.7500 0.1600; neighbours 5 O at 2.22–2.57 Å
Na ×2 at 0.5000 0.5000 0.5000; neighbours 6 O at 2.28–2.57 Å
Fe ×2 at 0.9707 0.2500 0.2952; neighbours 6 O at 1.98–2.58 Å
P ×2 at 0.0158 0.7500 0.3430; neighbours 4 O at 1.52–1.55 Å
C ×2 at 0.5017 0.2500 0.1565; neighbours 3 O at 1.27–1.30 Å
O ×2 at 0.6839 0.2500 0.0573; neighbours 1 C at 1.29 Å, 3 Na at 2.30–2.38 Å, 1 Fe at 2.58 Å
O ×2 at 0.2644 0.2500 0.1116; neighbours 1 C at 1.30 Å, 1 Fe at 2.23 Å, 3 Na at 2.36–2.57 Å
O ×4 at 0.9227 0.9363 0.2520; neighbours 1 P at 1.54 Å, 1 Fe at 2.11 Å, 2 Na at 2.30–2.39 Å
O ×2 at 0.5572 0.2500 0.2969; neighbours 1 C at 1.27 Å, 1 Fe at 2.15 Å, 2 Na at 2.45 Å
O ×2 at 0.3060 0.7500 0.3620; neighbours 1 P at 1.52 Å, 3 Na at 2.22–2.28 Å
O ×2 at 0.8802 0.7500 0.4989; neighbours 1 P at 1.55 Å, 1 Fe at 1.98 Å, 2 Na at 2.57 Å
Volume 151.2 Å³ per formula unit, formation energy -2706 kJ/mol

### ZrTeSe
Space group P2_1/m (No. 11), 6 atoms in the conventional cell
Cell: a = 5.631 Å, b = 3.995 Å, c = 7.206 Å, β = 108.80 °
Zr ×2 at 0.6375 0.7500 0.2514; neighbours 3 Se at 2.67 Å, 4 Te at 2.98–3.11 Å
Te ×2 at 0.7805 0.2500 0.5753; neighbours 4 Zr at 2.98–3.11 Å
Se ×2 at 0.2238 0.7500 0.9383; neighbours 3 Zr at 2.67 Å
Volume 76.7 Å³ per formula unit, formation energy -357 kJ/mol

### Tm2Au2Sn
Space group P4_2/mnm (No. 136), 20 atoms in the conventional cell
Cell: a = 7.730 Å, c = 7.322 Å
Tm ×4 at 0.1870 0.8130 0.5000; neighbours 6 Au at 2.90–2.94 Å, 4 Sn at 3.36 Å, 7 Tm at 3.68–4.30 Å
Tm ×4 at 0.3458 0.3458 0.5000; neighbours 6 Au at 2.86–3.02 Å, 7 Tm at 3.37–4.30 Å, 4 Sn at 3.45 Å
Sn ×4 at 0.0000 0.5000 0.2500; neighbours 4 Au at 3.05 Å, 8 Tm at 3.36–3.45 Å
Au ×8 at 0.3724 0.6276 0.2163; neighbours 2 Au at 2.79–3.17 Å, 6 Tm at 2.86–3.02 Å, 2 Sn at 3.05 Å
Volume 109.4 Å³ per formula unit, formation energy -421 kJ/mol

### CaXe4As2F20
Space group P2_1 (No. 4), 54 atoms in the conventional cell
Cell: a = 8.289 Å, b = 14.876 Å, c = 8.585 Å, β = 110.19 °
Ca ×2 at 0.1504 0.1634 0.1217; neighbours 8 F at 2.30–2.38 Å
As ×2 at 0.6751 0.4918 0.1472; neighbours 6 F at 1.71–1.76 Å
As ×2 at 0.2031 0.7343 0.3149; neighbours 6 F at 1.71–1.76 Å
Xe ×2 at 0.4608 0.9806 0.4253; neighbours 2 F at 1.96–2.04 Å
Xe ×2 at 0.7161 0.7440 0.3671; neighbours 2 F at 1.97–2.04 Å
Xe ×2 at 0.3222 0.7057 0.8316; neighbours 2 F at 1.99–2.02 Å
Xe ×2 at 0.8553 0.9405 0.9664; neighbours 2 F at 1.99–2.02 Å
F ×2 at 0.4707 0.0769 0.8683; neighbours 1 As at 1.72 Å
F ×2 at 0.3827 0.7582 0.4837; neighbours 1 As at 1.72 Å
F ×2 at 0.5561 0.6728 0.8262; neighbours 1 Xe at 2.02 Å, 1 Ca at 2.32 Å
F ×2 at 0.9155 0.2327 0.1744; neighbours 1 Xe at 1.99 Å, 1 Ca at 2.38 Å
F ×2 at 0.7050 0.2831 0.8159; neighbours 1 As at 1.72 Å
F ×2 at 0.8877 0.3356 0.6659; neighbours 1 As at 1.72 Å
F ×2 at 0.0888 0.5652 0.9373; neighbours 1 Xe at 2.02 Å, 1 Ca at 2.37 Å
F ×2 at 0.7520 0.6968 0.5992; neighbours 1 Xe at 2.04 Å, 1 Ca at 2.30 Å
F ×2 at 0.0181 0.7116 0.1419; neighbours 1 As at 1.76 Å, 1 Ca at 2.32 Å
F ×2 at 0.1061 0.6847 0.4404; neighbours 1 As at 1.72 Å
F ×2 at 0.7970 0.8181 0.8700; neighbours 1 Xe at 1.99 Å, 1 Ca at 2.34 Å
F ×2 at 0.7140 0.1322 0.7112; neighbours 1 As at 1.71 Å
F ×2 at 0.4384 0.9631 0.0549; neighbours 1 As at 1.72 Å
F ×2 at 0.2124 0.0248 0.6538; neighbours 1 As at 1.71 Å
F ×2 at 0.2008 0.0669 0.9238; neighbours 1 As at 1.76 Å, 1 Ca at 2.37 Å
F ×2 at 0.5542 0.4185 0.2166; neighbours 1 As at 1.72 Å
F ×2 at 0.8226 0.4095 0.1583; neighbours 1 As at 1.71 Å
F ×2 at 0.3209 0.2867 0.8598; neighbours 1 Xe at 1.97 Å
F ×2 at 0.3211 0.4318 0.4242; neighbours 1 Xe at 1.96 Å
F ×2 at 0.2357 0.0291 0.2623; neighbours 1 Xe at 2.04 Å, 1 Ca at 2.32 Å
Volume 496.8 Å³ per formula unit, formation energy -4547 kJ/mol

### Sr3GdRhO6
Space group R-3c (No. 167), 66 atoms in the conventional cell
Cell: a = 9.733 Å, c = 11.369 Å
Sr ×18 at 0.7035 0.0368 0.4167; neighbours 8 O at 2.53–2.72 Å
Gd ×6 at 0.0000 0.0000 0.2500; neighbours 6 O at 2.29 Å
Rh ×6 at 0.3333 0.6667 0.6667; neighbours 6 O at 2.08 Å
O ×36 at 0.8474 0.3567 0.4439; neighbours 1 Rh at 2.08 Å, 1 Gd at 2.29 Å, 4 Sr at 2.53–2.72 Å
Volume 155.5 Å³ per formula unit, formation energy -3023 kJ/mol

### ZnCr2O4
Space group P3m1 (No. 156), 42 atoms in the conventional cell
Cell: a = 5.872 Å, c = 14.455 Å
Zn ×1 at 0.6667 0.3333 0.9544; neighbours 4 O at 1.94–2.03 Å
Zn ×1 at 0.3333 0.6667 0.6244; neighbours 4 O at 1.96 Å
Zn ×1 at 0.3333 0.6667 0.9977; neighbours 6 O at 2.04–2.14 Å
Zn ×1 at 0.0000 0.0000 0.2927; neighbours 4 O at 1.96 Å
Zn ×1 at 0.6667 0.3333 0.7090; neighbours 4 O at 1.96–1.99 Å
Zn ×1 at 0.3333 0.6667 0.3757; neighbours 4 O at 1.96–1.98 Å
Cr ×3 at 0.1676 0.3352 0.8319; neighbours 6 O at 1.97–2.02 Å
Cr ×3 at 0.8333 0.6667 0.5003; neighbours 6 O at 1.98 Å
Cr ×1 at 0.0000 0.0000 0.6662; neighbours 6 O at 1.97–1.99 Å
Cr ×3 at 0.5012 0.0024 0.1684; neighbours 6 O at 1.98–2.00 Å
Cr ×1 at 0.6667 0.3333 0.3349; neighbours 6 O at 1.98 Å
Cr ×1 at 0.0000 0.0000 0.0432; neighbours 4 O at 1.89–1.97 Å
O ×3 at 0.0238 0.5119 0.9077; neighbours 2 Zn at 1.94–2.04 Å, 2 Cr at 1.97 Å
O ×1 at 0.3333 0.6667 0.7600; neighbours 1 Zn at 1.96 Å, 3 Cr at 1.98 Å
O ×3 at 0.8495 0.6991 0.7523; neighbours 1 Zn at 1.96 Å, 3 Cr at 1.97–1.99 Å
O ×3 at 0.6974 0.8487 0.5787; neighbours 1 Zn at 1.97 Å, 3 Cr at 1.98 Å
O ×1 at 0.0000 0.0000 0.9068; neighbours 4 Cr at 1.97–2.02 Å
O ×1 at 0.0000 0.0000 0.4284; neighbours 1 Zn at 1.96 Å, 3 Cr at 1.99 Å
O ×3 at 0.5154 0.0307 0.4208; neighbours 1 Zn at 1.96 Å, 3 Cr at 1.98 Å
O ×3 at 0.3653 0.1827 0.2475; neighbours 1 Zn at 1.97 Å, 3 Cr at 1.98 Å
O ×1 at 0.6667 0.3333 0.5716; neighbours 3 Cr at 1.98 Å, 1 Zn at 1.99 Å
O ×1 at 0.6667 0.3333 0.0952; neighbours 3 Cr at 1.99 Å, 1 Zn at 2.03 Å
O ×3 at 0.1721 0.3441 0.0927; neighbours 3 Cr at 1.89–2.00 Å, 1 Zn at 2.14 Å
O ×1 at 0.3333 0.6667 0.2387; neighbours 1 Zn at 1.98 Å, 3 Cr at 1.99 Å
Volume 71.9 Å³ per formula unit, formation energy -1507 kJ/mol

### MgNd2
Space group Cmcm (No. 63), 12 atoms in the conventional cell
Cell: a = 3.766 Å, b = 17.266 Å, c = 5.553 Å
Nd ×4 at 0.5000 0.9117 0.7500; neighbours 6 Mg at 3.32–3.37 Å, 8 Nd at 3.68–4.12 Å
Nd ×4 at 0.5000 0.2287 0.7500; neighbours 2 Mg at 3.33 Å, 10 Nd at 3.43–3.77 Å
Mg ×4 at 0.0000 0.0697 0.7500; neighbours 8 Nd at 3.32–3.37 Å
Volume 90.3 Å³ per formula unit, formation energy -20 kJ/mol